## Mixtures of solids and their lowest-energy products at 0 K (calculated)

3 WO2 + 4 Sm → 3 W + 2 Sm2O3
Formation energies (kcal/mol): WO2 -141.8; Sm 0.0; W 0.0; Sm2O3 -434.5.
ΔE = 3×(0.0) + 2×(-434.5) − 3×(-141.8) − 4×(0.0) ≈ -444 ± 6 kcal/mol

AcCl3 + Cd: no products of lower energy found

RuO2 + La2O3 → La2RuO5
Formation energies (kcal/mol): RuO2 -74.2; La2O3 -428.3; La2RuO5 -509.5.
ΔE = 1×(-509.5) − 1×(-74.2) − 1×(-428.3) ≈ -7 ± 3 kcal/mol


## Reactions of solids, 0 K

3 WO3 + Cr2O3 → Cr2W3O12   18 ± 7 kcal/mol
MnTe + 2 CdTe → MnCd2Te3   1 ± 4 kcal/mol
UO3 + MoO2 → UMoO5   -7 ± 3 kcal/mol
In2Se3 + Cs2Se → 2 CsInSe2   -46 ± 6 kcal/mol
4 PbO + V2O5 → Pb4V2O9   -45 ± 6 kcal/mol
2 AlF3 + 3 PbF2 → Pb3Al2F12   -8 ± 3 kcal/mol


## E2WO6 in P2/c (No. 13): E = La, Sm, Tb, Dy, Ho, Er and Tm (±3 kJ/mol per atom)

- La2WO6: a 7.862 Å, b 5.584 Å, c 11.845 Å, β 103.0 °, volume per formula unit 126.7 Å³, formation energy -2812 kJ/mol
- Sm2WO6: a 7.674 Å, b 5.420 Å, c 11.532 Å, β 104.0 °, volume per formula unit 116.3 Å³, formation energy -2820 kJ/mol
- Tb2WO6: a 7.614 Å, b 5.353 Å, c 11.391 Å, β 104.4 °, volume per formula unit 112.4 Å³, formation energy -2851 kJ/mol
- Dy2WO6: a 7.594 Å, b 5.331 Å, c 11.348 Å, β 104.5 °, volume per formula unit 111.2 Å³, formation energy -2861 kJ/mol
- Ho2WO6: a 7.574 Å, b 5.311 Å, c 11.306 Å, β 104.6 °, volume per formula unit 110.0 Å³, formation energy -2874 kJ/mol
- Er2WO6: a 7.558 Å, b 5.294 Å, c 11.269 Å, β 104.7 °, volume per formula unit 109.1 Å³, formation energy -2883 kJ/mol
- Tm2WO6: a 7.537 Å, b 5.277 Å, c 11.234 Å, β 104.7 °, volume per formula unit 108.0 Å³, formation energy -2876 kJ/mol


## Reactions of solids, 0 K

3 WO2 + 2 CaO = Ca2W3O8   -0.96 ± 0.2 eV
Al2Se3 + 3 Na2Se = 2 Na3AlSe3   -1.48 ± 0.4 eV
Tl2O + Cs2O = 2 CsTlO   -1.30 ± 0.1 eV
3 TlF + AsF3 = Tl3AsF6   0.11 ± 0.07 eV
2 HfBr4 + RbBr = RbHf2Br9   -1.41 ± 0.09 eV
SnF4 + SmF3 = SmSnF7   -0.67 ± 0.07 eV


## Mixtures of solids and their lowest-energy products at 0 K

WO2 + Ag: no products of lower energy found

12 Sm2Te3 + 5 Ce2Te3 = Ce10Te19 + 8 Sm3Te4
Formation energies (kcal/mol): Sm2Te3 -193.9; Ce2Te3 -203.6; Ce10Te19 -1068.9; Sm3Te4 -285.4.
ΔE = 1×(-1068.9) + 8×(-285.4) − 12×(-193.9) − 5×(-203.6) ≈ -7 ± 30 kcal/mol

TcCl4 + AcCl3: no products of lower energy found

GeS2 + H2S: no products of lower energy found

3 VF5 + 5 Lu = 3 V + 5 LuF3
Formation energies (kcal/mol): VF5 -360.5; Lu 0.0; V 0.0; LuF3 -402.3.
ΔE = 3×(0.0) + 5×(-402.3) − 3×(-360.5) − 5×(0.0) ≈ -930 ± 10 kcal/mol

LiBr + BiBr3: no products of lower energy found

BaCl2 + CCl3: no products of lower energy found

BeSe + Pr2Se3: no products of lower energy found


## Crystal structures of W3O8 (±1.7 kcal/mol)

A) P2/c, 131.1 Å³ per formula unit, energy above the lowest 27.2 kcal/mol; a = 4.924 Å, b = 5.802 Å, c = 10.330 Å, β = 117.3 °
   W: 6 O at 1.79–2.14 Å
   O: 2 to 3 W at 1.79–2.14 Å
B) Cm, 137.7 Å³ per formula unit, energy above the lowest 79.6 kcal/mol; a = 10.674 Å, b = 5.746 Å, c = 8.980 Å, β = 90.0 °
   W: 6 O at 1.76–2.22 Å, 0 to 1 W at 2.63 Å
   O: 2 to 3 W at 1.76–2.22 Å
C) P-1, 147.2 Å³ per formula unit, energy above the lowest 46.1 kcal/mol; a = 4.862 Å, b = 5.315 Å, c = 6.323 Å, α = 111.5 °, β = 90.4 °, γ = 103.3 °
   W: 6 O at 1.69–2.58 Å
   O: 1 to 3 W at 1.69–2.58 Å
D) Cm, 139.5 Å³ per formula unit, energy above the lowest 56.5 kcal/mol; a = 9.765 Å, b = 5.928 Å, c = 5.052 Å, β = 107.5 °
   W: 6 O at 1.78–2.21 Å, 0 to 1 W at 2.54 Å
   O: 2 to 3 W at 1.78–2.21 Å
E) Cmmm, 124.5 Å³ per formula unit, energy above the lowest 2.6 kcal/mol; a = 6.367 Å, b = 10.374 Å, c = 3.771 Å
   W: 6 to 7 O at 1.89–2.08 Å
   O: 2 to 3 W at 1.89–2.08 Å
F) Cmm2, 124.8 Å³ per formula unit, energy above the lowest 2.1 kcal/mol; a = 6.363 Å, b = 10.357 Å, c = 3.788 Å
   W: 6 to 7 O at 1.77–2.08 Å
   O: 2 to 3 W at 1.77–2.08 Å
G) Pbam, 136.9 Å³ per formula unit, energy above the lowest 0.0 kcal/mol; a = 10.369 Å, b = 13.985 Å, c = 3.775 Å
   W: 6 O at 1.80–2.13 Å
   O: 2 to 3 W at 1.80–2.13 Å